# Relaxed crystal structures (calculated, ±1.5 kcal/mol per atom)

### UIr2Si2
Space group P4/nmm (No. 129), 10 atoms in the conventional cell, origin choice 2
Cell: a = 4.084 Å, c = 9.814 Å
U ×2 at 0.7500 0.7500 0.2543
Si ×2 at 0.7500 0.7500 0.8672
Si ×2 at 0.2500 0.7500 0.5000
Ir ×2 at 0.2500 0.2500 0.3723
Ir ×2 at 0.2500 0.7500 0.0000
Volume 81.9 Å³ per formula unit, formation energy -102 kcal/mol
Same arrangement of atoms: DyIr2Si2, UIr2Ge2, UPt2Ge2, LaRh2As2

---

### YIr2Si
Space group P6_3/mmc (No. 194), 24 atoms in the conventional cell
Cell: a = 5.494 Å, c = 15.127 Å
Y ×4 at 0.6667 0.3333 0.0388
Y ×2 at 0.6667 0.3333 0.2500
Si ×2 at 0.0000 0.0000 0.7500
Si ×2 at 0.6667 0.3333 0.7500
Si ×2 at 0.0000 0.0000 0.5000
Ir ×12 at 0.3340 0.1670 0.6304
Volume 65.9 Å³ per formula unit, formation energy -88 kcal/mol
Same arrangement of atoms: YRh2Ge, ErRh2Si, ErRh2Ge

---

### YIrSi
Space group Pnma (No. 62), 12 atoms in the conventional cell
Cell: a = 6.787 Å, b = 4.177 Å, c = 7.459 Å
Y ×4 at 0.0051 0.7500 0.1871
Si ×4 at 0.2984 0.7500 0.8894
Ir ×4 at 0.1562 0.7500 0.5649
Volume 52.9 Å³ per formula unit, formation energy -75 kcal/mol

---

### ZrIrSi
Space group Pnma (No. 62), 12 atoms in the conventional cell
Cell: a = 6.525 Å, b = 3.938 Å, c = 7.378 Å
Zr ×4 at 0.0176 0.2500 0.6817
Si ×4 at 0.2783 0.2500 0.3812
Ir ×4 at 0.1510 0.2500 0.0649
Volume 47.4 Å³ per formula unit, formation energy -79 kcal/mol

---

### Sm5Ir2
Space group C2/c (No. 15), 28 atoms in the conventional cell
Cell: a = 15.989 Å, b = 6.465 Å, c = 7.295 Å, β = 96.91 °
Sm ×8 at 0.0917 0.8844 0.9206
Sm ×8 at 0.2190 0.4240 0.8147
Sm ×4 at 0.5000 0.9214 0.7500
Ir ×8 at 0.1106 0.7084 0.5778
Volume 187.1 Å³ per formula unit, formation energy -89 kcal/mol

---

### SmIrSn
Space group P-62m (No. 189), 9 atoms in the conventional cell
Cell: a = 7.364 Å, c = 4.056 Å
Sm ×3 at 0.5898 0.0000 0.0000
Sn ×3 at 0.2534 0.0000 0.5000
Ir ×2 at 0.3333 0.6667 0.5000
Ir ×1 at 0.0000 0.0000 0.0000
Volume 63.5 Å³ per formula unit, formation energy -63 kcal/mol
Same arrangement of atoms: PuNiGa, DyRhIn, ErRhBi, HoRhBi